# Mixtures of solids and their lowest-energy products at 0 K (computed)

8 CuSe + 4 Cr2Se3 ⟶ Cu3Se2 + CuSe2 + 4 CuCr2Se4   -1.20 ± 1.1 eV
SrSe + CdSe: no products of lower energy found
7 YbBr3 + 3 Ta ⟶ Ta3Br7 + 7 YbBr2   -2.60 ± 0.6 eV
RuO2 + Rh2O3: no products of lower energy found

---

TaBr5 + SbBr3: no products of lower energy found
Pr2Se3 + Tb2Se3: no products of lower energy found
2 AsCl5 + 3 CsCl -> 2 Cl2 + Cs3As2Cl9   -0.53 ± 0.4 eV
10 HBr + 2 Ta -> 5 H2 + 2 TaBr5   -6.24 ± 1.2 eV
SbCl5 + AsCl3: no products of lower energy found
AsBr3 + CrBr3: no products of lower energy found
NbF5 + Tc: no products of lower energy found
Zn3N2 + DyN: no products of lower energy found
HfF4 + CeF3: no products of lower energy found
GaF3 + Xe: no products of lower energy found

---

PrN + Sc = Pr + ScN
Formation energies (kJ/mol): PrN -297; Sc 0; Pr 0; ScN -412.
ΔE = 1×(0) + 1×(-412) − 1×(-297) − 1×(0) = -115 ± 20 kJ/mol

TcS2 + Yb2S3: no products of lower energy found

Tl2Te + Pr2Te3 = 2 PrTlTe2
Formation energies (kJ/mol): Tl2Te -73; Pr2Te3 -830; PrTlTe2 -461.
ΔE = 2×(-461) − 1×(-73) − 1×(-830) = -19 ± 20 kJ/mol

CoI2 + PmI3: no products of lower energy found

ThSe2 + Ag: no products of lower energy found

3 OsSe2 + 4 Nd = 3 Os + 2 Nd2Se3
Formation energies (kJ/mol): OsSe2 -86.7; Nd 0.0; Os 0.0; Nd2Se3 -1063.9.
ΔE = 3×(0.0) + 2×(-1063.9) − 3×(-86.7) − 4×(0.0) ≈ -1868 ± 50 kJ/mol

Tl2Te3 + 2 Sc = 2 Tl + Sc2Te3
Formation energies (kJ/mol): Tl2Te3 -81; Sc 0; Tl 0; Sc2Te3 -690.
ΔE = 2×(0) + 1×(-690) − 1×(-81) − 2×(0) = -609 ± 30 kJ/mol

TcI4 + LiI: no products of lower energy found

TbBr3 + EuBr2: no products of lower energy found

3 Tl2S + 2 Ga = 5 Tl + GaS + TlGaS2
Formation energies (kJ/mol): Tl2S -84; Ga 0; Tl 0; GaS -156; TlGaS2 -287.
ΔE = 5×(0) + 1×(-156) + 1×(-287) − 3×(-84) − 2×(0) = -191 ± 40 kJ/mol